# Relaxed crystal structures (computed, machine-learned potential, ±0.05 eV per atom)

Ba4Cu5PdY2O14
Space group Fmmm (No. 69), 104 atoms in the conventional cell
Cell: a = 7.611 Å, b = 7.748 Å, c = 23.386 Å
Ba ×16 at 0.7500 0.7500 0.0931; neighbours 10 O at 2.72–2.98 Å
Y ×8 at 0.7500 0.7500 0.2500; neighbours 8 O at 2.38–2.40 Å
Cu ×8 at 0.5000 0.0000 0.1788; neighbours 5 O at 1.92–2.22 Å
Cu ×8 at 0.0000 0.0000 0.1794; neighbours 5 O at 1.91–2.35 Å
Cu ×4 at 0.0000 0.5000 0.5000; neighbours 4 O at 1.85 Å
Pd ×4 at 0.5000 0.0000 0.0000; neighbours 4 O at 1.96–2.01 Å
O ×8 at 0.5000 0.0000 0.0840; neighbours 1 Pd at 1.96 Å, 1 Cu at 2.22 Å, 4 Ba at 2.72 Å
O ×8 at 0.0000 0.0000 0.0791; neighbours 2 Cu at 1.85–2.35 Å, 4 Ba at 2.74 Å
O ×8 at 0.5000 0.7401 0.0000; neighbours 1 Cu at 1.86 Å, 1 Pd at 2.01 Å, 4 Ba at 2.89 Å
O ×16 at 0.7505 0.0000 0.1897; neighbours 2 Cu at 1.91 Å, 2 Y at 2.40 Å, 2 Ba at 2.98 Å
O ×16 at 0.5000 0.2507 0.1892; neighbours 2 Cu at 1.95 Å, 2 Y at 2.38 Å, 2 Ba at 2.95 Å
Volume 344.8 Å³ per formula unit, formation energy -54.27 eV per formula unit

Hg2Xe3H2Sb7F59
Space group P-1 (No. 2), 146 atoms in the conventional cell
Cell: a = 9.885 Å, b = 12.727 Å, c = 18.519 Å, α = 93.92 °, β = 98.00 °, γ = 102.48 °
Hg: neighbours 8 F at 2.28–2.47 Å
Sb: neighbours 6 F at 1.84–1.93 Å
H: neighbours 1 F at 0.95 Å
Xe: neighbours 5 F at 1.80–1.85 Å
F: neighbours 0 to 1 H at 0.95 Å, 0 to 1 Hg at 2.28–2.47 Å, 0 to 1 Xe at 1.80–1.85 Å, 0 to 1 Sb at 1.84–1.93 Å
Volume 1120.5 Å³ per formula unit, formation energy -129.07 eV per formula unit

# Relaxed crystal structures (±0.05 eV/atom)

### Ho3Ga5O12
Space group Ia-3d (No. 230), 160 atoms in the conventional cell
Cell: a = 12.229 Å
Ho ×24 at 0.8750 0.0000 0.7500; neighbours 8 O at 2.33–2.42 Å
Ga ×24 at 0.5000 0.2500 0.1250; neighbours 4 O at 1.84 Å
Ga ×16 at 0.0000 0.5000 0.0000; neighbours 6 O at 1.99 Å
O ×96 at 0.8500 0.9725 0.5559; neighbours 2 Ga at 1.84–1.99 Å, 2 Ho at 2.33–2.42 Å
Volume 228.6 Å³ per formula unit, formation energy -2.969 eV/atom
Same arrangement of atoms: Tb3Al5O12, Pr3Ga5O12, Lu3Fe5O12, Lu3Al5O12

### LiBa2Ti11O24
Space group P1 (No. 1), 38 atoms in the conventional cell
Cell: a = 7.108 Å, b = 7.371 Å, c = 8.867 Å, α = 78.19 °, β = 77.84 °, γ = 84.53 °
Ba ×1 at 0.9967 0.9997 0.2246; neighbours 10 O at 2.72–3.21 Å
Ba ×1 at 0.9893 0.9872 0.7895; neighbours 11 O at 2.67–3.59 Å
Li ×1 at 0.4900 0.8083 0.9472; neighbours 6 O at 1.98–2.32 Å
Ti ×1 at 0.5169 0.8177 0.6212; neighbours 6 O at 1.85–2.07 Å
Ti ×1 at 0.5140 0.8166 0.2714; neighbours 6 O at 1.87–2.04 Å
Ti ×1 at 0.8097 0.4853 0.1125; neighbours 6 O at 1.85–2.06 Å, 1 Ti at 2.88 Å
Ti ×1 at 0.8266 0.4571 0.4540; neighbours 6 O at 1.89–2.03 Å
Ti ×1 at 0.8137 0.4828 0.7877; neighbours 6 O at 1.85–2.05 Å, 1 Ti at 2.88 Å
Ti ×1 at 0.1920 0.5323 0.2045; neighbours 6 O at 1.86–2.06 Å, 1 Ti at 2.86 Å
Ti ×1 at 0.1892 0.5374 0.5455; neighbours 6 O at 1.85–2.11 Å
Ti ×1 at 0.1956 0.5227 0.8832; neighbours 6 O at 1.87–2.11 Å, 1 Ti at 2.86 Å
Ti ×1 at 0.4854 0.1735 0.7274; neighbours 6 O at 1.89–2.04 Å, 1 Ti at 2.88 Å
Ti ×1 at 0.5029 0.1684 0.0501; neighbours 6 O at 1.90–2.04 Å, 1 Ti at 2.88 Å
Ti ×1 at 0.4844 0.1843 0.3886; neighbours 6 O at 1.88–2.01 Å
O ×1 at 0.6640 0.9485 0.0821; neighbours 2 Ti at 1.90–1.92 Å, 1 Li at 2.32 Å, 2 Ba at 2.99–3.07 Å
O ×1 at 0.6392 0.9403 0.4031; neighbours 3 Ti at 2.00 Å, 1 Ba at 2.72 Å
O ×1 at 0.6489 0.9448 0.7216; neighbours 2 Ti at 1.85–1.96 Å, 1 Li at 2.18 Å, 1 Ba at 2.67 Å
O ×1 at 0.6907 0.6074 0.2853; neighbours 3 Ti at 1.89–2.03 Å
O ×1 at 0.6895 0.6016 0.9494; neighbours 2 Ti at 1.85 Å, 1 Li at 1.98 Å, 1 Ba at 3.59 Å
O ×1 at 0.6864 0.5998 0.6179; neighbours 3 Ti at 1.91–2.01 Å
O ×1 at 0.9687 0.3563 0.2773; neighbours 3 Ti at 1.92–2.06 Å, 1 Ba at 2.74 Å
O ×1 at 0.9660 0.3513 0.6135; neighbours 3 Ti at 1.89–2.11 Å, 1 Ba at 2.82 Å
O ×1 at 0.9671 0.3540 0.9491; neighbours 3 Ti at 1.99–2.05 Å, 2 Ba at 3.21–3.28 Å
O ×1 at 0.3566 0.7277 0.4840; neighbours 3 Ti at 1.85–2.07 Å
O ×1 at 0.3407 0.7327 0.8046; neighbours 2 Ti at 1.87 Å, 1 Li at 2.00 Å, 1 Ba at 2.99 Å
O ×1 at 0.3432 0.7353 0.1675; neighbours 2 Ti at 1.86 Å, 1 Li at 2.00 Å, 1 Ba at 3.01 Å
O ×1 at 0.6475 0.2752 0.1855; neighbours 3 Ti at 1.94–2.04 Å, 1 Ba at 3.09 Å
O ×1 at 0.6401 0.2745 0.5103; neighbours 3 Ti at 1.90–2.04 Å
O ×1 at 0.6541 0.2643 0.8437; neighbours 3 Ti at 1.95–1.98 Å, 1 Ba at 3.01 Å
O ×1 at 0.0276 0.6522 0.0559; neighbours 3 Ti at 1.96–2.07 Å, 2 Ba at 3.08–3.19 Å
O ×1 at 0.0287 0.6407 0.3897; neighbours 3 Ti at 1.96–2.06 Å, 1 Ba at 2.76 Å
O ×1 at 0.0257 0.6429 0.7162; neighbours 3 Ti at 1.92–2.11 Å, 1 Ba at 2.72 Å
O ×1 at 0.3139 0.3895 0.7067; neighbours 3 Ti at 1.91–2.01 Å
O ×1 at 0.3252 0.3920 0.0551; neighbours 3 Ti at 1.89–1.98 Å
O ×1 at 0.3094 0.3922 0.3834; neighbours 3 Ti at 1.88–2.00 Å
O ×1 at 0.3514 0.0772 0.9318; neighbours 2 Ti at 1.89 Å, 1 Li at 2.12 Å, 2 Ba at 3.21–3.27 Å
O ×1 at 0.3571 0.0640 0.2606; neighbours 3 Ti at 1.97–2.04 Å, 1 Ba at 2.74 Å
O ×1 at 0.3520 0.0627 0.5988; neighbours 3 Ti at 1.96–2.06 Å, 1 Ba at 2.80 Å
Volume 443.8 Å³ per formula unit, formation energy -3.291 eV/atom

### EuTaO4
Space group C2/c (No. 15), 24 atoms in the conventional cell
Cell: a = 7.028 Å, b = 11.044 Å, c = 5.072 Å, β = 130.04 °
Eu ×4 at 0.5000 0.1319 0.7500; neighbours 8 O at 2.33–2.49 Å
Ta ×4 at 0.0000 0.0993 0.7500; neighbours 6 O at 1.86–2.31 Å
O ×8 at 0.2378 0.0308 0.2098; neighbours 2 Ta at 1.95–2.31 Å, 2 Eu at 2.38–2.49 Å
O ×8 at 0.8460 0.2087 0.8391; neighbours 1 Ta at 1.86 Å, 2 Eu at 2.33–2.39 Å
Volume 75.3 Å³ per formula unit, formation energy -3.387 eV/atom

### NaLaTa2O9
Space group Cm (No. 8), 26 atoms in the conventional cell
Cell: a = 22.242 Å, b = 3.919 Å, c = 3.866 Å, β = 94.70 °
Na ×2 at 0.2652 0.0000 0.0732; neighbours 7 O at 2.28–2.74 Å
La ×2 at 0.5385 0.5000 0.9672; neighbours 12 O at 2.57–2.76 Å
Ta ×2 at 0.4381 0.0000 0.4189; neighbours 6 O at 1.77–2.30 Å
Ta ×2 at 0.1376 0.5000 0.5133; neighbours 7 O at 1.96–2.12 Å
O ×2 at 0.0420 0.5000 0.4666; neighbours 2 Ta at 2.12–2.30 Å, 4 La at 2.75 Å
O ×2 at 0.3582 0.0000 0.3716; neighbours 1 Ta at 1.77 Å, 1 Na at 2.28 Å
O ×4 at 0.2205 0.3103 0.5503; neighbours 1 O at 1.49 Å, 1 Ta at 1.98 Å, 2 Na at 2.48 Å
O ×2 at 0.1240 0.5000 0.0065; neighbours 2 Ta at 1.96 Å, 2 La at 2.73 Å
O ×2 at 0.1148 0.0000 0.5032; neighbours 2 Ta at 2.02 Å, 2 La at 2.57 Å
O ×2 at 0.4598 0.0000 0.9294; neighbours 2 Ta at 1.99 Å, 2 La at 2.62 Å
O ×2 at 0.4582 0.5000 0.4308; neighbours 2 Ta at 2.01 Å, 2 La at 2.62 Å
O ×2 at 0.3456 0.5000 0.9285; neighbours 2 Na at 2.74 Å
Volume 167.9 Å³ per formula unit, formation energy -2.487 eV/atom

### Sr4Cu4CeSm3Nb2O20
Space group P4mm (No. 99), 34 atoms in the conventional cell
Cell: a = 3.878 Å, c = 28.532 Å
Sr ×1 at 0.0000 0.0000 0.4218; neighbours 12 O at 2.75–2.89 Å
Sr ×1 at 0.5000 0.5000 0.9177; neighbours 12 O at 2.70–3.08 Å
Sr ×1 at 0.5000 0.5000 0.0796; neighbours 12 O at 2.76–2.95 Å
Sr ×1 at 0.0000 0.0000 0.5839; neighbours 12 O at 2.66–3.15 Å
Ce ×1 at 0.0000 0.0000 0.2939; neighbours 8 O at 2.28–2.47 Å
Sm ×1 at 0.5000 0.5000 0.7932; neighbours 8 O at 2.30–2.56 Å
Sm ×1 at 0.5000 0.5000 0.2040; neighbours 8 O at 2.37–2.46 Å
Sm ×1 at 0.0000 0.0000 0.7076; neighbours 8 O at 2.29–2.58 Å
Nb ×1 at 0.0000 0.0000 0.0004; neighbours 6 O at 1.93–1.97 Å
Nb ×1 at 0.5000 0.5000 0.4995; neighbours 6 O at 1.92–1.99 Å
Cu ×1 at 0.5000 0.5000 0.3555; neighbours 5 O at 1.95–2.12 Å
Cu ×1 at 0.0000 0.0000 0.8556; neighbours 5 O at 1.94–2.20 Å
Cu ×1 at 0.0000 0.0000 0.1445; neighbours 5 O at 1.95–2.14 Å
Cu ×1 at 0.5000 0.5000 0.6452; neighbours 5 O at 1.94–2.24 Å
O ×2 at 0.0000 0.5000 0.2520; neighbours 2 Ce at 2.28 Å, 2 Sm at 2.37 Å
O ×2 at 0.5000 0.0000 0.7501; neighbours 4 Sm at 2.29 Å
O ×2 at 0.0000 0.5000 0.3477; neighbours 2 Cu at 1.95 Å, 2 Ce at 2.47 Å, 2 Sr at 2.87 Å
O ×2 at 0.5000 0.0000 0.8520; neighbours 2 Cu at 1.94 Å, 2 Sm at 2.56 Å, 2 Sr at 2.70 Å
O ×2 at 0.5000 0.0000 0.1511; neighbours 2 Cu at 1.95 Å, 2 Sm at 2.46 Å, 2 Sr at 2.82 Å
O ×2 at 0.0000 0.5000 0.6479; neighbours 2 Cu at 1.94 Å, 2 Sm at 2.58 Å, 2 Sr at 2.66 Å
O ×2 at 0.5000 0.0000 0.0017; neighbours 2 Nb at 1.94 Å, 4 Sr at 2.95–3.08 Å
O ×2 at 0.0000 0.5000 0.4970; neighbours 2 Nb at 1.94 Å, 4 Sr at 2.89–3.15 Å
O ×1 at 0.5000 0.5000 0.4298; neighbours 1 Nb at 1.99 Å, 1 Cu at 2.12 Å, 4 Sr at 2.75 Å
O ×1 at 0.0000 0.0000 0.9327; neighbours 1 Nb at 1.93 Å, 1 Cu at 2.20 Å, 4 Sr at 2.78 Å
O ×1 at 0.0000 0.0000 0.0694; neighbours 1 Nb at 1.97 Å, 1 Cu at 2.14 Å, 4 Sr at 2.76 Å
O ×1 at 0.5000 0.5000 0.5666; neighbours 1 Nb at 1.92 Å, 1 Cu at 2.24 Å, 4 Sr at 2.79 Å
Volume 429.1 Å³ per formula unit, formation energy -2.784 eV/atom

### Ge9Sb10Te24
Space group P1 (No. 1), 43 atoms in the conventional cell
Cell: a = 6.049 Å, b = 6.054 Å, c = 36.043 Å, α = 89.65 °, β = 89.47 °, γ = 89.21 °
Ge ×1 at 0.5388 0.5286 0.9101; neighbours 3 Te at 2.74–2.90 Å
Ge ×1 at 0.5709 0.6123 0.7460; neighbours 3 Te at 2.65–2.90 Å
Ge ×1 at 0.5432 0.5512 0.5917; neighbours 3 Te at 2.79–2.86 Å
Ge ×1 at 0.4879 0.4958 0.0843; neighbours 3 Te at 2.81–2.91 Å
Ge ×1 at 0.5706 0.0204 0.8193; neighbours 3 Te at 2.65–2.90 Å
Ge ×1 at 0.0313 0.0408 0.4216; neighbours 3 Te at 2.75–2.90 Å
Ge ×1 at 0.0410 0.0005 0.5968; neighbours 3 Te at 2.67–2.90 Å
Ge ×1 at 0.0062 0.0122 0.2504; neighbours 4 Te at 2.75–3.05 Å
Ge ×1 at 0.9924 0.9939 0.0778; neighbours 3 Te at 2.82–2.85 Å
Sb ×1 at 0.5297 0.0400 0.5116; neighbours 6 Te at 2.84–3.29 Å
Sb ×1 at 0.5064 0.0325 0.3446; neighbours 4 Te at 2.78–3.13 Å
Sb ×1 at 0.4790 0.9896 0.1746; neighbours 5 Te at 2.79–3.14 Å
Sb ×1 at 0.4972 0.9889 0.9858; neighbours 5 Te at 2.75–3.13 Å
Sb ×1 at 0.0550 0.4187 0.8264; neighbours 5 Te at 2.73–3.18 Å
Sb ×1 at 0.0451 0.5354 0.5072; neighbours 6 Te at 2.90–3.18 Å
Sb ×1 at 0.0874 0.4243 0.6754; neighbours 6 Te at 2.78–3.32 Å
Sb ×1 at 0.0310 0.5140 0.3438; neighbours 4 Te at 2.80–3.14 Å
Sb ×1 at 0.9867 0.4850 0.1752; neighbours 5 Te at 2.78–3.15 Å
Sb ×1 at 0.9968 0.4908 0.9908; neighbours 6 Te at 2.81–3.30 Å
Te ×1 at 0.9844 0.9836 0.9987; neighbours 1 Ge at 2.85 Å, 4 Sb at 2.99–3.13 Å
Te ×1 at 0.0250 0.9693 0.8314; neighbours 1 Sb at 2.73 Å, 1 Ge at 2.80 Å
Te ×1 at 0.0330 0.9696 0.6706; neighbours 1 Ge at 2.67 Å, 2 Sb at 2.78–3.32 Å
Te ×1 at 0.9939 0.0007 0.3352; neighbours 4 Sb at 2.97–3.14 Å, 1 Ge at 3.05 Å
Te ×1 at 0.4840 0.4818 0.9966; neighbours 4 Sb at 2.96–3.11 Å
Te ×1 at 0.5352 0.4935 0.8298; neighbours 2 Ge at 2.90 Å, 2 Sb at 2.95–3.17 Å
Te ×1 at 0.5238 0.5238 0.5014; neighbours 4 Sb at 2.90–3.16 Å
Te ×1 at 0.5518 0.4909 0.6685; neighbours 2 Ge at 2.79–2.90 Å, 2 Sb at 2.85–3.27 Å
Te ×1 at 0.4896 0.4940 0.3272; neighbours 2 Sb at 2.83–2.86 Å
Te ×1 at 0.4701 0.4750 0.1650; neighbours 1 Ge at 2.91 Å, 4 Sb at 2.94–3.15 Å
Te ×1 at 0.5471 0.0506 0.7460; neighbours 2 Ge at 2.65 Å
Te ×1 at 0.4798 0.9859 0.9096; neighbours 1 Sb at 2.75 Å, 1 Ge at 2.79 Å
Te ×1 at 0.5164 0.0185 0.5904; neighbours 2 Ge at 2.83–2.89 Å, 1 Sb at 2.84 Å
Te ×1 at 0.4831 0.9817 0.4212; neighbours 1 Ge at 2.75 Å, 2 Sb at 2.78–3.29 Å
Te ×1 at 0.4574 0.9540 0.2518; neighbours 1 Ge at 2.75 Å, 1 Sb at 2.79 Å
Te ×1 at 0.4564 0.9591 0.0820; neighbours 2 Ge at 2.81 Å
Te ×1 at 0.9910 0.5022 0.9129; neighbours 1 Ge at 2.74 Å, 2 Sb at 2.81–3.18 Å
Te ×1 at 0.0424 0.5793 0.7498; neighbours 2 Sb at 2.86–2.92 Å, 1 Ge at 2.86 Å
Te ×1 at 0.0156 0.5251 0.5878; neighbours 2 Ge at 2.86–2.90 Å, 2 Sb at 2.91–3.24 Å
Te ×1 at 0.9606 0.4941 0.4205; neighbours 1 Ge at 2.77 Å, 2 Sb at 2.80–3.18 Å
Te ×1 at 0.9439 0.4646 0.2521; neighbours 1 Ge at 2.76 Å, 1 Sb at 2.78 Å
Te ×1 at 0.9565 0.4605 0.0822; neighbours 2 Ge at 2.84 Å, 1 Sb at 3.30 Å
Te ×1 at 0.0249 0.0311 0.5022; neighbours 1 Ge at 2.90 Å, 4 Sb at 3.01–3.08 Å
Te ×1 at 0.9686 0.9741 0.1677; neighbours 4 Sb at 2.97–3.11 Å, 1 Ge at 3.00 Å
Volume 1319.7 Å³ per formula unit, formation energy 0.010 eV/atom

### Na2Y4Zr4Si3S9O48
Space group P1 (No. 1), 210 atoms in the conventional cell
Cell: a = 8.953 Å, b = 15.550 Å, c = 23.481 Å, α = 90.29 °, β = 90.07 °, γ = 90.01 °
Na: neighbours 4 to 5 O at 2.24–2.67 Å
Y: neighbours 6 O at 2.03–2.40 Å
Zr: neighbours 6 O at 1.86–2.27 Å
Si: neighbours 4 O at 1.58–1.68 Å
S: neighbours 4 O at 1.44–1.50 Å
O: neighbours 0 to 1 Si at 1.58–1.68 Å, 0 to 1 Y at 2.03–2.40 Å, 0 to 1 Na at 2.24–2.67 Å, 0 to 1 Zr at 1.86–2.27 Å, 0 to 1 S at 1.44–1.50 Å
Volume 1089.7 Å³ per formula unit, formation energy -2.562 eV/atom

### Sm14Au51
Space group P-6 (No. 174), 65 atoms in the conventional cell
Cell: a = 12.603 Å, c = 9.201 Å
Sm ×3 at 0.6737 0.5346 0.5000; neighbours 14 Au at 3.06–3.34 Å, 3 Sm at 4.00–4.32 Å
Sm ×3 at 0.3284 0.4688 0.5000; neighbours 14 Au at 3.05–3.28 Å, 3 Sm at 4.00–4.27 Å
Sm ×3 at 0.2688 0.8872 0.0000; neighbours 15 Au at 3.05–3.91 Å, 3 Sm at 4.38–4.87 Å
Sm ×3 at 0.7150 0.1165 0.0000; neighbours 16 Au at 2.93–4.16 Å, 3 Sm at 4.38–4.87 Å
Sm ×2 at 0.0000 0.0000 0.3038; neighbours 15 Au at 3.05–3.28 Å, 1 Sm at 3.61 Å
Au ×6 at 0.6231 0.5084 0.1525; neighbours 7 Au at 2.74–2.99 Å, 4 Sm at 3.14–3.24 Å
Au ×6 at 0.3828 0.4975 0.1512; neighbours 7 Au at 2.76–3.00 Å, 4 Sm at 3.13–3.27 Å
Au ×1 at 0.6667 0.3333 0.0000; neighbours 8 Au at 2.79–2.89 Å, 3 Sm at 3.08 Å
Au ×1 at 0.3333 0.6667 0.0000; neighbours 8 Au at 2.79–2.86 Å, 3 Sm at 3.26 Å
Au ×6 at 0.3335 0.8945 0.3341; neighbours 7 Au at 2.76–3.05 Å, 4 Sm at 3.05–3.17 Å
Au ×6 at 0.6617 0.1050 0.3353; neighbours 7 Au at 2.77–3.11 Å, 4 Sm at 3.06–3.15 Å
Au ×6 at 0.0743 0.8047 0.2365; neighbours 8 Au at 2.77–3.01 Å, 4 Sm at 3.05–3.32 Å
Au ×6 at 0.9274 0.1911 0.2310; neighbours 8 Au at 2.74–3.11 Å, 4 Sm at 3.05–3.34 Å
Au ×2 at 0.6667 0.3333 0.3034; neighbours 7 Au at 2.79–2.88 Å, 6 Sm at 3.08–4.16 Å
Au ×2 at 0.3333 0.6667 0.3030; neighbours 7 Au at 2.79–2.88 Å, 3 Sm at 3.06 Å
Au ×3 at 0.1773 0.9407 0.5000; neighbours 8 Au at 2.71–2.88 Å, 4 Sm at 3.18–3.24 Å
Au ×3 at 0.8198 0.0609 0.5000; neighbours 8 Au at 2.71–2.90 Å, 4 Sm at 3.12–3.28 Å
Au ×3 at 0.9726 0.8620 0.0000; neighbours 6 Au at 2.76–2.83 Å, 5 Sm at 2.93–3.91 Å
Volume 1265.7 Å³ per formula unit, formation energy -0.612 eV/atom